Relaxed crystal structure (calculated, from a machine-learned potential, ±1.2 kcal/mol per atom)

### Ni22InB6
Space group Fm-3m (No. 225), 116 atoms in the conventional cell
Cell: a = 10.457 Å
In ×4 at 0.0000 0.0000 0.5000; neighbours 12 Ni at 2.54 Å
Ni ×32 at 0.8820 0.1180 0.1180; neighbours 3 B at 2.07 Å, 10 Ni at 2.39–2.58 Å
Ni ×48 at 0.1717 0.1717 0.5000; neighbours 2 B at 2.10 Å, 11 Ni at 2.31–2.86 Å, 1 In at 2.54 Å
Ni ×8 at 0.7500 0.2500 0.7500; neighbours 16 Ni at 2.39–2.86 Å
B ×24 at 0.0000 0.2750 0.5000; neighbours 8 Ni at 2.07–2.10 Å
Volume 285.9 Å³ per formula unit, formation energy -120 kcal/mol